Mixtures of solids and their lowest-energy products at 0 K (computed, machine-learned potential)

3 EuF2 + AuF3 = Au + 3 EuF3   -201 ± 6 kcal/mol
H2O + Cr2O3 = 2 CrHO2   -5 ± 6 kcal/mol
EuCl2 + Pb: no products of lower energy found